Relaxed crystal structures (computed, from a machine-learned potential, ±5 kJ/mol per atom)

Zn
Space group Fm-3m (No. 225), 4 atoms in the conventional cell
Cell: a = 3.902 Å
Zn ×4; neighbours 12 Zn at 2.76 Å
Volume 14.9 Å³ per formula unit, formation energy 3 kJ/mol
Same arrangement of atoms: Sn, Ga, Rb, Fe

---

SnHPO4
Space group P2_1/c (No. 14), 28 atoms in the conventional cell
Cell: a = 4.570 Å, b = 13.600 Å, c = 5.821 Å, β = 97.77 °
Sn ×4; neighbours 5 O at 2.11–2.76 Å
P ×4; neighbours 4 O at 1.52–1.57 Å
H ×4; neighbours 1 O at 0.99 Å
O ×4; neighbours 1 P at 1.54 Å, 2 Sn at 2.22–2.52 Å
O ×4; neighbours 1 H at 0.99 Å, 1 P at 1.57 Å
O ×4; neighbours 1 P at 1.52 Å, 1 Sn at 2.39 Å
O ×4; neighbours 1 P at 1.52 Å, 2 Sn at 2.11–2.76 Å
Volume 89.6 Å³ per formula unit, formation energy -1330 kJ/mol

---

LiFe2O3F
Space group Cc (No. 9), 56 atoms in the conventional cell
Cell: a = 13.270 Å, b = 8.330 Å, c = 5.868 Å, β = 116.12 °
Li ×4; neighbours 2 F at 1.85–1.94 Å, 2 O at 1.94 Å
Li ×4; neighbours 1 F at 1.88 Å, 3 O at 1.93–2.01 Å
Fe ×4; neighbours 2 F at 1.91–2.17 Å, 4 O at 1.92–2.14 Å
Fe ×4; neighbours 5 O at 1.94–2.00 Å, 1 F at 2.18 Å
Fe ×4; neighbours 6 O at 1.94–2.16 Å
Fe ×4; neighbours 5 O at 1.92–2.12 Å, 1 F at 2.19 Å
O ×4; neighbours 3 Fe at 1.92–1.99 Å, 1 Li at 1.94 Å
O ×4; neighbours 1 Li at 1.93 Å, 3 Fe at 1.97–1.99 Å
O ×4; neighbours 3 Fe at 1.92–2.04 Å, 1 Li at 1.95 Å
O ×4; neighbours 5 Fe at 2.06–2.16 Å
O ×4; neighbours 3 Fe at 1.92–2.00 Å, 1 Li at 2.01 Å
O ×4; neighbours 1 Li at 1.94 Å, 3 Fe at 1.94–2.00 Å
F ×4; neighbours 2 Li at 1.85–1.88 Å, 1 Fe at 1.91 Å
F ×4; neighbours 1 Li at 1.94 Å, 3 Fe at 2.17–2.19 Å
Volume 72.8 Å³ per formula unit, formation energy -1372 kJ/mol

---

BaSr7Co4Cu4O24
Space group R3m (No. 160), 120 atoms in the conventional cell
Cell: a = 10.858 Å, c = 13.299 Å
Ba ×3; neighbours 12 O at 2.74–2.78 Å
Sr ×9; neighbours 12 O at 2.66–2.77 Å
Sr ×9; neighbours 12 O at 2.60–2.77 Å
Sr ×3; neighbours 12 O at 2.64–2.81 Å
Co ×9; neighbours 6 O at 1.82–2.07 Å
Co ×3; neighbours 6 O at 1.79–2.01 Å
Cu ×3; neighbours 6 O at 1.93 Å
Cu ×9; neighbours 6 O at 1.90–1.99 Å
O ×9; neighbours 2 Cu at 1.91–1.94 Å, 3 Sr at 2.60–2.66 Å, 1 Ba at 2.74 Å
O ×18; neighbours 1 Co at 1.88 Å, 1 Cu at 1.98 Å, 3 Sr at 2.65–2.76 Å, 1 Ba at 2.78 Å
O ×9; neighbours 2 Co at 1.82–2.01 Å, 3 Sr at 2.75–2.77 Å, 1 Ba at 2.77 Å
O ×9; neighbours 2 Cu at 1.90–1.93 Å, 4 Sr at 2.64–2.67 Å
O ×18; neighbours 1 Co at 1.84 Å, 1 Cu at 1.99 Å, 4 Sr at 2.68–2.76 Å
O ×9; neighbours 2 Co at 1.79–2.07 Å, 4 Sr at 2.75–2.81 Å
Volume 452.6 Å³ per formula unit, formation energy -6501 kJ/mol
Same arrangement of atoms: Sr7CaMn4Fe4O24, Sr7CaCo4Fe4O24

---

Ti2Cu
Space group I4/mmm (No. 139), 6 atoms in the conventional cell
Cell: a = 2.938 Å, c = 10.713 Å
Ti ×4; neighbours 5 Cu at 2.70–3.63 Å, 9 Ti at 2.81–3.46 Å
Cu ×2; neighbours 10 Ti at 2.70–3.63 Å, 4 Cu at 2.94 Å
Volume 46.2 Å³ per formula unit, formation energy -27 kJ/mol

---

MnPO4
Space group P2_1 (No. 4), 24 atoms in the conventional cell
Cell: a = 8.145 Å, b = 4.714 Å, c = 8.754 Å, β = 109.51 °
Mn ×2; neighbours 4 O at 1.83–1.91 Å
Mn ×2; neighbours 5 O at 1.86–2.26 Å
P ×2; neighbours 4 O at 1.51–1.57 Å
P ×2; neighbours 4 O at 1.52 Å
O ×2; neighbours 1 P at 1.52 Å, 1 Mn at 1.91 Å
O ×2; neighbours 1 P at 1.53 Å, 1 Mn at 1.83 Å
O ×2; neighbours 1 P at 1.53 Å, 1 Mn at 1.85 Å
O ×2; neighbours 1 P at 1.53 Å, 1 Mn at 1.86 Å
O ×2; neighbours 1 P at 1.57 Å, 2 Mn at 1.96–2.26 Å
O ×2; neighbours 1 P at 1.52 Å, 1 Mn at 1.88 Å
O ×2; neighbours 1 P at 1.53 Å, 1 Mn at 1.84 Å
O ×2; neighbours 1 P at 1.51 Å, 1 Mn at 1.92 Å
Volume 79.2 Å³ per formula unit, formation energy -1297 kJ/mol


Relaxed crystal structures (±0.05 eV per atom)

### TlW6O18
Space group P1 (No. 1), 25 atoms in the conventional cell
Cell: a = 7.398 Å, b = 7.412 Å, c = 7.413 Å, α = 90.05 °, β = 90.04 °, γ = 119.15 °
Tl ×1 at 0.9625 0.9640 0.4790; neighbours 5 O at 2.97–3.07 Å
W ×1 at 0.5337 0.5342 0.7499; neighbours 6 O at 1.82–2.03 Å
W ×1 at 0.5325 0.0437 0.7505; neighbours 6 O at 1.77–2.13 Å
W ×1 at 0.4684 0.9592 0.2495; neighbours 6 O at 1.77–2.14 Å
W ×1 at 0.9594 0.4688 0.2545; neighbours 6 O at 1.77–2.14 Å
W ×1 at 0.0431 0.5320 0.7556; neighbours 6 O at 1.77–2.14 Å
W ×1 at 0.4684 0.4683 0.2488; neighbours 6 O at 1.81–2.05 Å
O ×1 at 0.7781 0.5663 0.2780; neighbours 2 W at 1.82–2.05 Å, 1 Tl at 2.97 Å
O ×1 at 0.7996 0.5866 0.7243; neighbours 2 W at 1.82–2.04 Å, 1 Tl at 3.05 Å
O ×1 at 0.4454 0.2301 0.7787; neighbours 2 W at 1.80–2.03 Å
O ×1 at 0.4223 0.2063 0.2244; neighbours 2 W at 1.81–2.03 Å
O ×1 at 0.7829 0.2010 0.2747; neighbours 2 W at 1.77–2.14 Å, 1 Tl at 3.07 Å
O ×1 at 0.8003 0.2196 0.7244; neighbours 2 W at 1.77–2.14 Å
O ×1 at 0.4664 0.0066 0.5003; neighbours 2 W at 1.89 Å
O ×1 at 0.5323 0.9947 0.0004; neighbours 2 W at 1.89 Å
O ×1 at 0.2015 0.7814 0.2282; neighbours 2 W at 1.77–2.14 Å
O ×1 at 0.2204 0.7995 0.7704; neighbours 2 W at 1.77–2.13 Å
O ×1 at 0.9615 0.4821 0.9994; neighbours 2 W at 1.88 Å
O ×1 at 0.5845 0.7983 0.7205; neighbours 2 W at 1.82–2.05 Å, 1 Tl at 3.03 Å
O ×1 at 0.5629 0.7766 0.2812; neighbours 2 W at 1.82–2.05 Å, 1 Tl at 2.97 Å
O ×1 at 0.0398 0.5188 0.4986; neighbours 2 W at 1.88–1.91 Å
O ×1 at 0.2042 0.4184 0.2279; neighbours 2 W at 1.81–2.03 Å
O ×1 at 0.2275 0.4404 0.7753; neighbours 2 W at 1.80–2.03 Å
O ×1 at 0.4665 0.4636 0.5028; neighbours 2 W at 1.88–1.90 Å
O ×1 at 0.5360 0.5396 0.0030; neighbours 2 W at 1.88–1.90 Å
Volume 355.0 Å³ per formula unit, formation energy -53.36 eV per formula unit

### Na2Y3NbSi2S4O24
Space group P1 (No. 1), 108 atoms in the conventional cell
Cell: a = 8.822 Å, b = 8.899 Å, c = 23.179 Å, α = 89.36 °, β = 89.05 °, γ = 60.31 °
Na: neighbours 5 to 7 O at 2.16–2.94 Å
Y: neighbours 6 to 7 O at 2.04–2.58 Å
Nb: neighbours 6 O at 1.80–2.21 Å
Si: neighbours 4 O at 1.56–1.75 Å
S: neighbours 4 O at 1.45–1.52 Å
O: neighbours 0 to 1 S at 1.45–1.52 Å, 0 to 2 Y at 2.04–2.58 Å, 0 to 1 Si at 1.56–1.75 Å, 0 to 2 Na at 2.16–2.94 Å, 0 to 1 Nb at 1.80–2.21 Å
Volume 526.9 Å³ per formula unit, formation energy -92.86 eV per formula unit

### Ba3Si23
Space group Pm-3n (No. 223), 52 atoms in the conventional cell
Cell: a = 10.236 Å
Ba ×6 at 0.7500 0.0000 0.5000; neighbours 24 Si at 3.47–3.92 Å, 2 Ba at 5.12 Å
Si ×6 at 0.7500 0.5000 0.0000; neighbours 4 Si at 2.40 Å, 4 Ba at 3.62 Å
Si ×16 at 0.6842 0.6842 0.6842; neighbours 4 Si at 2.33 Å, 3 Ba at 3.80 Å
Si ×24 at 0.5000 0.8048 0.6205; neighbours 4 Si at 2.35–2.47 Å, 3 Ba at 3.47–3.92 Å
Volume 536.2 Å³ per formula unit, formation energy -2.41 eV per formula unit